# Relaxed crystal structure (computed, ±0.05 eV/atom)

### Pr2Co5B2
Space group P6_3/mmc (No. 194), 36 atoms in the conventional cell
Cell: a = 5.159 Å, c = 20.037 Å
Pr ×4; neighbours 12 Co at 3.00–3.11 Å, 7 Pr at 3.07–4.92 Å
Pr ×4; neighbours 12 Co at 2.91–2.99 Å, 6 B at 2.98 Å, 5 Pr at 3.03–4.92 Å
Co ×2; neighbours 6 Co at 2.59 Å, 6 Pr at 3.01 Å
Co ×6; neighbours 4 B at 2.08–2.11 Å, 6 Co at 2.56–2.86 Å, 4 Pr at 2.99 Å
Co ×12; neighbours 2 B at 2.03–2.04 Å, 6 Co at 2.51–2.86 Å, 5 Pr at 2.91–3.11 Å
B ×4; neighbours 6 Co at 2.03–2.08 Å, 3 Pr at 2.98 Å
B ×4; neighbours 6 Co at 2.04–2.11 Å, 3 Pr at 2.98 Å
Volume 115.5 Å³ per formula unit, formation energy -0.308 eV/atom

# Relaxed crystal structures (±1.2 kcal/mol per atom)

Re2Co21B6
Space group Fm-3m (No. 225), 116 atoms in the conventional cell
Cell: a = 10.404 Å
Co ×4 at 0.0000 0.5000 0.5000; neighbours 12 Co at 2.50 Å
Co ×32 at 0.3814 0.3814 0.6186; neighbours 3 B at 2.06 Å, 1 Re at 2.37 Å, 9 Co at 2.47–2.58 Å
Co ×48 at 0.6699 0.6699 0.0000; neighbours 2 B at 2.08 Å, 10 Co at 2.36–2.58 Å, 2 Re at 2.86 Å
Re ×8 at 0.7500 0.7500 0.7500; neighbours 16 Co at 2.37–2.86 Å
B ×24 at 0.5000 0.5000 0.7247; neighbours 8 Co at 2.06–2.08 Å
Volume 281.5 Å³ per formula unit, formation energy −98 kcal/mol

---

Re5Co2B4
Space group Cmmm (No. 65), 44 atoms in the conventional cell
Cell: a = 7.572 Å, b = 7.580 Å, c = 8.000 Å
Co ×4 at 0.7500 0.2500 0.0000; neighbours 4 B at 2.12 Å, 8 Re at 2.63 Å
Co ×4 at 0.3400 0.0000 0.5000; neighbours 4 B at 2.27 Å, 1 Co at 2.42 Å, 10 Re at 2.58–2.89 Å
Re ×8 at 0.1766 0.0000 0.2175; neighbours 5 B at 2.30–2.38 Å, 3 Co at 2.58–2.63 Å, 8 Re at 2.67–3.48 Å
Re ×8 at 0.0000 0.6742 0.2160; neighbours 5 B at 2.33–2.37 Å, 7 Re at 2.59–3.46 Å, 4 Co at 2.63–2.89 Å
Re ×4 at 0.0000 0.8374 0.5000; neighbours 4 B at 2.26 Å, 7 Re at 2.47–2.90 Å, 4 Co at 2.83–2.85 Å
B ×4 at 0.3760 0.0000 0.0000; neighbours 1 B at 1.88 Å, 2 Co at 2.12 Å, 6 Re at 2.30–2.37 Å
B ×4 at 0.0000 0.8795 0.0000; neighbours 1 B at 1.83 Å, 2 Co at 2.13 Å, 6 Re at 2.33–2.38 Å
B ×8 at 0.2500 0.7500 0.3696; neighbours 6 Re at 2.26–2.33 Å, 2 Co at 2.27 Å
Volume 114.8 Å³ per formula unit, formation energy −50 kcal/mol

---

Re25Co3B12
Space group Pm (No. 6), 40 atoms in the conventional cell
Cell: a = 4.943 Å, b = 7.348 Å, c = 12.727 Å, β = 90.02 °
Co ×1 at 0.6024 0.0000 0.6680; neighbours 3 B at 2.13 Å, 12 Re at 2.66–3.19 Å
Co ×1 at 0.6013 0.5000 0.1654; neighbours 3 B at 2.13 Å, 12 Re at 2.67–3.19 Å
Co ×1 at 0.1071 0.5000 0.8332; neighbours 3 B at 2.13 Å, 12 Re at 2.65–3.21 Å
Re ×2 at 0.5406 0.6848 0.7718; neighbours 4 B at 2.25–2.53 Å, 3 Co at 2.65–3.21 Å, 8 Re at 2.70–2.86 Å
Re ×2 at 0.5444 0.1875 0.2709; neighbours 4 B at 2.26–2.54 Å, 1 Co at 2.68 Å, 10 Re at 2.71–3.17 Å
Re ×1 at 0.5408 0.5000 0.9559; neighbours 4 B at 2.26–2.52 Å, 3 Co at 2.65–3.21 Å, 8 Re at 2.69–2.85 Å
Re ×1 at 0.5431 0.0000 0.4590; neighbours 4 B at 2.25–2.52 Å, 1 Co at 2.68 Å, 10 Re at 2.72–3.18 Å
Re ×2 at 0.0404 0.8144 0.7299; neighbours 4 B at 2.26–2.52 Å, 3 Co at 2.68–3.19 Å, 8 Re at 2.69–2.85 Å
Re ×2 at 0.0442 0.3190 0.2255; neighbours 4 B at 2.24–2.62 Å, 9 Re at 2.66–2.90 Å, 2 Co at 2.67–3.15 Å
Re ×1 at 0.0433 0.0000 0.5478; neighbours 4 B at 2.24–2.59 Å, 2 Co at 2.66–3.16 Å, 9 Re at 2.69–2.88 Å
Re ×1 at 0.0404 0.5000 0.0408; neighbours 4 B at 2.27–2.51 Å, 3 Co at 2.66–3.19 Å, 8 Re at 2.69–2.85 Å
Re ×1 at 0.0996 0.0000 0.3331; neighbours 3 B at 2.21 Å, 12 Re at 2.71–3.18 Å
Re ×2 at 0.7444 0.3159 0.5631; neighbours 3 B at 2.15–2.25 Å, 10 Re at 2.71–2.94 Å, 1 Co at 2.77 Å
Re ×2 at 0.7447 0.8143 0.0603; neighbours 3 B at 2.15–2.25 Å, 10 Re at 2.71–2.94 Å, 1 Co at 2.76 Å
Re ×1 at 0.7437 0.0000 0.8767; neighbours 3 B at 2.15–2.26 Å, 10 Re at 2.71–2.93 Å, 1 Co at 2.75 Å
Re ×1 at 0.7460 0.5000 0.3767; neighbours 3 B at 2.16–2.20 Å, 10 Re at 2.73–2.93 Å, 1 Co at 2.78 Å
Re ×2 at 0.2444 0.1848 0.9375; neighbours 3 B at 2.15–2.25 Å, 10 Re at 2.70–2.93 Å, 1 Co at 2.75 Å
Re ×2 at 0.2460 0.6834 0.4396; neighbours 3 B at 2.19–2.26 Å, 11 Re at 2.70–2.94 Å
Re ×1 at 0.2436 0.5000 0.6245; neighbours 3 B at 2.15–2.25 Å, 10 Re at 2.71–2.93 Å, 1 Co at 2.74 Å
Re ×1 at 0.2473 0.0000 0.1212; neighbours 3 B at 2.19–2.25 Å, 11 Re at 2.70–2.94 Å
B ×2 at 0.8521 0.2954 0.9005; neighbours 1 Co at 2.14 Å, 7 Re at 2.15–2.51 Å
B ×2 at 0.8416 0.7882 0.4054; neighbours 8 Re at 2.19–2.62 Å
B ×1 at 0.8521 0.5000 0.6983; neighbours 1 Co at 2.13 Å, 7 Re at 2.15–2.52 Å
B ×1 at 0.8418 0.0000 0.1907; neighbours 8 Re at 2.19–2.59 Å
B ×2 at 0.3515 0.2058 0.5993; neighbours 1 Co at 2.14 Å, 7 Re at 2.15–2.52 Å
B ×2 at 0.3516 0.7049 0.0969; neighbours 1 Co at 2.13 Å, 7 Re at 2.15–2.54 Å
B ×1 at 0.3509 0.0000 0.8037; neighbours 1 Co at 2.13 Å, 7 Re at 2.15–2.53 Å
B ×1 at 0.3527 0.5000 0.3034; neighbours 1 Co at 2.14 Å, 7 Re at 2.16–2.52 Å
Volume 462.2 Å³ per formula unit, formation energy −194 kcal/mol

---

ReCo3B4
Space group Pm (No. 6), 8 atoms in the conventional cell
Cell: a = 4.075 Å, b = 3.011 Å, c = 5.478 Å, β = 90.73 °
Co ×1 at 0.8731 0.5000 0.1755; neighbours 7 B at 2.13–2.16 Å, 8 Co at 2.64–3.01 Å, 2 Re at 2.89–2.95 Å
Co ×1 at 0.3759 0.0000 0.3168; neighbours 7 B at 2.08–2.25 Å, 8 Co at 2.65–3.01 Å, 2 Re at 2.68 Å
Co ×1 at 0.1212 0.0000 0.8287; neighbours 7 B at 2.15–2.26 Å, 6 Co at 2.64–3.01 Å, 4 Re at 2.64–2.68 Å
Re ×1 at 0.6246 0.5000 0.6788; neighbours 7 B at 2.19–2.26 Å, 8 Co at 2.64–2.95 Å, 2 Re at 3.01 Å
B ×1 at 0.1270 0.5000 0.5218; neighbours 2 B at 1.81 Å, 5 Co at 2.14–2.26 Å, 2 Re at 2.19–2.23 Å
B ×1 at 0.3707 0.5000 0.0426; neighbours 2 B at 1.82 Å, 6 Co at 2.13–2.16 Å, 1 Re at 2.26 Å
B ×1 at 0.8984 0.0000 0.4542; neighbours 2 B at 1.81 Å, 5 Co at 2.10–2.25 Å, 2 Re at 2.25 Å
B ×1 at 0.6090 0.0000 0.9816; neighbours 2 B at 1.82 Å, 5 Co at 2.08–2.26 Å, 2 Re at 2.24 Å
Volume 67.2 Å³ per formula unit, formation energy −45 kcal/mol

---

ReCoB
Space group Pnma (No. 62), 12 atoms in the conventional cell
Cell: a = 5.621 Å, b = 3.241 Å, c = 6.498 Å
Co ×4 at 0.8537 0.2500 0.4448; neighbours 4 B at 2.06–2.18 Å, 4 Co at 2.42–3.24 Å, 6 Re at 2.56–2.60 Å
Re ×4 at 0.5285 0.7500 0.3289; neighbours 5 B at 2.35–2.37 Å, 6 Co at 2.56–2.60 Å, 6 Re at 2.77–3.24 Å
B ×4 at 0.2697 0.7500 0.8733; neighbours 4 Co at 2.06–2.18 Å, 5 Re at 2.35–2.37 Å
Volume 29.6 Å³ per formula unit, formation energy −16 kcal/mol

---

CoRh18Zn10B8
Space group P4/mbm (No. 127), 74 atoms in the conventional cell
Cell: a = 17.654 Å, c = 2.849 Å
Zn ×4 at 0.0507 0.5507 0.0000; neighbours 4 Zn at 2.53–2.95 Å, 2 B at 2.57 Å, 8 Rh at 2.61–2.79 Å
Zn ×8 at 0.5318 0.6876 0.0000; neighbours 10 Rh at 2.71–2.83 Å, 2 Zn at 2.85 Å
Zn ×4 at 0.7101 0.2101 0.0000; neighbours 8 Rh at 2.65–2.70 Å, 3 Zn at 2.85–3.03 Å
Zn ×4 at 0.1687 0.6687 0.0000; neighbours 8 Rh at 2.55 Å, 4 Zn at 2.85–3.03 Å
Co ×2 at 0.5000 0.5000 0.0000; neighbours 8 Rh at 2.55 Å, 2 Co at 2.85 Å
B ×8 at 0.8345 0.5389 0.0000; neighbours 6 Rh at 2.10–2.19 Å, 1 Zn at 2.57 Å
B ×8 at 0.6673 0.6239 0.0000; neighbours 6 Rh at 2.11–2.21 Å
Rh ×8 at 0.7560 0.5881 0.5000; neighbours 4 B at 2.17–2.21 Å, 4 Zn at 2.65–2.82 Å, 6 Rh at 2.70–2.87 Å
Rh ×8 at 0.5482 0.8251 0.5000; neighbours 2 B at 2.10 Å, 6 Zn at 2.56–2.83 Å, 6 Rh at 2.70–3.16 Å
Rh ×8 at 0.6602 0.7116 0.5000; neighbours 2 B at 2.11 Å, 6 Zn at 2.55–2.71 Å, 6 Rh at 2.76–3.20 Å
Rh ×8 at 0.5990 0.5670 0.5000; neighbours 2 B at 2.12 Å, 2 Co at 2.55 Å, 4 Zn at 2.74–2.82 Å, 6 Rh at 2.77–2.98 Å
Rh ×4 at 0.5817 0.0817 0.5000; neighbours 4 B at 2.19 Å, 4 Zn at 2.79 Å, 6 Rh at 2.82–2.87 Å
Volume 443.9 Å³ per formula unit, formation energy −354 kcal/mol